Crystal structures (computed, machine-learned potential, ±5 kJ/mol per atom)

### SrEuInSnO6
Space group P1 (No. 1), 10 atoms in the conventional cell
Cell: a = 5.688 Å, b = 5.703 Å, c = 5.712 Å, α = 90.18 °, β = 119.82 °, γ = 119.66 °
Sr ×1 at 0.4820 0.2409 0.7384
Eu ×1 at 0.5018 0.7263 0.2764
In ×1 at 0.9993 0.9970 0.0029
Sn ×1 at 0.9998 0.4976 0.5004
O ×1 at 0.9588 0.3058 0.1661
O ×1 at 0.1309 0.7490 0.8658
O ×1 at 0.9695 0.7973 0.3089
O ×1 at 0.9562 0.1693 0.6567
O ×1 at 0.5099 0.3200 0.3031
O ×1 at 0.4919 0.6968 0.6814
Volume 131.8 Å³ per formula unit, formation energy -2514 kJ/mol

### Eu3InP3
Space group Pnma (No. 62), 28 atoms in the conventional cell
Cell: a = 12.669 Å, b = 4.247 Å, c = 13.542 Å
Eu ×4 at 0.7744 0.2500 0.7042
Eu ×4 at 0.0742 0.2500 0.6058
Eu ×4 at 0.8569 0.2500 0.9955
In ×4 at 0.0511 0.2500 0.2010
P ×4 at 0.0946 0.2500 0.3869
P ×4 at 0.2428 0.2500 0.1287
P ×4 at 0.5490 0.2500 0.6412
Volume 182.1 Å³ per formula unit, formation energy -764 kJ/mol

### EuPdIn4
Space group Cmcm (No. 63), 24 atoms in the conventional cell
Cell: a = 4.493 Å, b = 16.862 Å, c = 7.336 Å
Eu ×4 at 0.0000 0.8766 0.2500
In ×4 at 0.0000 0.5000 0.0000
In ×8 at 0.5000 0.8165 0.5491
In ×4 at 0.0000 0.9317 0.7500
Pd ×4 at 0.0000 0.7750 0.7500
Volume 138.9 Å³ per formula unit, formation energy -345 kJ/mol

### EuPt4In
Space group F-43m (No. 216), 24 atoms in the conventional cell
Cell: a = 7.561 Å
Eu ×4 at 0.2500 0.2500 0.7500
In ×4 at 0.0000 0.0000 0.5000
Pt ×16 at 0.1255 0.1255 0.1255
Volume 108.1 Å³ per formula unit, formation energy -378 kJ/mol
Same arrangement of atoms: TmCu4In, TbNi4Au, UPt4Au, CaMgNi4

### EuRhIn
Space group Pnma (No. 62), 12 atoms in the conventional cell
Cell: a = 7.373 Å, b = 4.331 Å, c = 8.377 Å
Eu ×4 at 0.5265 0.2500 0.1772
In ×4 at 0.6463 0.2500 0.5646
Rh ×4 at 0.7770 0.2500 0.8751
Volume 66.9 Å³ per formula unit, formation energy -168 kJ/mol

### EuIn2Se4
Space group Cccm (No. 66), 28 atoms in the conventional cell
Cell: a = 6.720 Å, b = 10.745 Å, c = 10.862 Å
Eu ×4 at 0.5000 0.0000 0.2500
In ×8 at 0.5031 0.7275 0.0000
Se ×8 at 0.2793 0.9306 0.0000
Se ×8 at 0.2500 0.7500 0.3179
Volume 196.1 Å³ per formula unit, formation energy -798 kJ/mol

### YbEuIn2
Space group Fm-3m (No. 225), 16 atoms in the conventional cell
Cell: a = 7.744 Å
Yb ×4 at 0.5000 0.0000 0.5000
Eu ×4 at 0.0000 0.0000 0.5000
In ×8 at 0.7500 0.2500 0.2500
Volume 116.1 Å³ per formula unit, formation energy -209 kJ/mol
Same arrangement of atoms: TbErIn2, PrNdIn2, EuAu2Sn, SmYTl2

### Eu2ZnIn
Space group Fm-3m (No. 225), 16 atoms in the conventional cell
Cell: a = 7.776 Å
Eu ×8 at 0.7500 0.7500 0.7500
Zn ×4 at 0.0000 0.0000 0.5000
In ×4 at 0.5000 0.0000 0.5000
Volume 117.5 Å³ per formula unit, formation energy -149 kJ/mol
Same arrangement of atoms: Yb2AgPb, Y2HgTl, Pm2AuSi, OsHgPb2